Crystal structures (calculated, ±0.05 eV per atom)

La2Rh3P3
Space group Pmmm (No. 47), 8 atoms in the conventional cell
Cell: a = 3.821 Å, b = 4.303 Å, c = 10.042 Å
La ×2 at 0.5000 0.0000 0.2415; neighbours 6 P at 3.06–3.37 Å, 6 Rh at 3.16–3.24 Å, 5 La at 3.82–4.85 Å
P ×2 at 0.0000 0.5000 0.8627; neighbours 3 Rh at 2.34–2.36 Å, 4 La at 3.06 Å
P ×1 at 0.5000 0.5000 0.5000; neighbours 4 Rh at 2.31 Å, 4 La at 3.37 Å
Rh ×2 at 0.0000 0.5000 0.6297; neighbours 3 P at 2.31–2.34 Å, 1 Rh at 2.60 Å, 4 La at 3.16 Å
Rh ×1 at 0.5000 0.5000 0.0000; neighbours 4 P at 2.36 Å, 4 La at 3.24 Å
Volume 165.1 Å³ per formula unit, formation energy -7.66 eV per formula unit

LaRhP
Space group I4_1md (No. 109), 12 atoms in the conventional cell
Cell: a = 4.124 Å, c = 14.245 Å
La ×4 at 0.0000 0.5000 0.0046; neighbours 6 Rh at 3.11–3.17 Å, 6 P at 3.13–3.18 Å, 8 La at 4.12 Å
P ×4 at 0.5000 0.0000 0.0850; neighbours 3 Rh at 2.38 Å, 6 La at 3.13–3.18 Å
Rh ×4 at 0.5000 0.0000 0.9177; neighbours 3 P at 2.38 Å, 6 La at 3.11–3.17 Å
Volume 60.6 Å³ per formula unit, formation energy -3.90 eV per formula unit

La4Rh8P9
Space group Cmcm (No. 63), 84 atoms in the conventional cell
Cell: a = 13.009 Å, b = 18.818 Å, c = 5.767 Å
La ×4 at 0.0000 0.1403 0.7500; neighbours 8 P at 3.10–3.14 Å, 9 Rh at 3.16–3.34 Å, 4 La at 4.10 Å
La ×8 at 0.7759 0.8649 0.7500; neighbours 9 P at 2.88–3.87 Å, 9 Rh at 3.12–3.71 Å, 4 La at 4.10–4.63 Å
La ×4 at 0.0000 0.6112 0.7500; neighbours 12 P at 3.19–3.77 Å, 9 Rh at 3.19–3.71 Å, 6 La at 4.63–5.08 Å
P ×4 at 0.0000 0.9254 0.7500; neighbours 5 Rh at 2.43–2.52 Å, 4 La at 3.13 Å
P ×8 at 0.2160 0.0706 0.7500; neighbours 5 Rh at 2.38–2.43 Å, 5 La at 3.10–3.87 Å
P ×16 at 0.1244 0.2597 0.9987; neighbours 4 Rh at 2.38–2.41 Å, 4 La at 3.05–3.26 Å
P ×8 at 0.5798 0.9363 0.7500; neighbours 1 P at 2.08 Å, 3 Rh at 2.29–2.49 Å, 4 La at 2.88–3.45 Å
Rh ×8 at 0.1053 0.0000 0.0000; neighbours 4 P at 2.43 Å, 4 Rh at 2.74–2.88 Å, 4 La at 3.30 Å
Rh ×4 at 0.0000 0.7914 0.7500; neighbours 5 P at 2.38–2.52 Å, 5 La at 3.16–3.39 Å, 2 Rh at 3.52 Å
Rh ×4 at 0.0000 0.3158 0.7500; neighbours 6 P at 2.41–2.49 Å, 5 La at 3.19–3.71 Å, 2 Rh at 3.52 Å
Rh ×8 at 0.2429 0.1971 0.7500; neighbours 5 P at 2.40–2.41 Å, 5 La at 3.12–3.71 Å, 2 Rh at 3.51 Å
Rh ×8 at 0.3193 0.0000 0.0000; neighbours 4 P at 2.29–2.38 Å, 3 Rh at 2.78–2.88 Å, 4 La at 3.17–3.46 Å
Volume 353.0 Å³ per formula unit, formation energy -23.99 eV per formula unit

LaRu4P12
Space group Im-3 (No. 204), 34 atoms in the conventional cell
Cell: a = 8.042 Å
La ×2 at 0.0000 0.0000 0.0000; neighbours 12 P at 3.11 Å, 8 Ru at 3.48 Å
P ×24 at 0.6414 0.8562 0.0000; neighbours 2 P at 2.27–2.31 Å, 2 Ru at 2.35 Å, 1 La at 3.11 Å
Ru ×8 at 0.7500 0.7500 0.2500; neighbours 6 P at 2.35 Å, 2 La at 3.48 Å
Volume 260.0 Å³ per formula unit, formation energy -12.51 eV per formula unit

La5Ru19P12
Space group P-62m (No. 189), 36 atoms in the conventional cell
Cell: a = 12.599 Å, c = 3.997 Å
La ×3 at 0.1841 0.1841 0.0000; neighbours 10 Ru at 3.06–3.36 Å, 8 P at 3.08–3.77 Å, 4 La at 4.00–4.02 Å
La ×2 at 0.3333 0.6667 0.5000; neighbours 6 P at 3.01 Å, 12 Ru at 3.13–3.70 Å, 2 La at 4.00 Å
P ×3 at 0.8116 0.8116 0.5000; neighbours 5 Ru at 2.35–2.37 Å, 4 La at 3.08 Å
P ×6 at 0.1701 0.4759 0.0000; neighbours 7 Ru at 2.27–2.81 Å, 3 La at 3.01–3.77 Å
P ×3 at 0.3757 0.3757 0.5000; neighbours 7 Ru at 2.27–2.50 Å, 2 La at 3.13 Å
Ru ×3 at 0.5559 0.5559 0.5000; neighbours 5 P at 2.27–2.81 Å, 8 Ru at 2.81–2.90 Å, 2 La at 3.70 Å
Ru ×3 at 0.7133 0.7133 0.0000; neighbours 4 P at 2.27–2.35 Å, 6 Ru at 2.82–2.83 Å, 2 La at 3.17 Å
Ru ×6 at 0.1842 0.3798 0.5000; neighbours 4 P at 2.37–2.44 Å, 5 Ru at 2.81–2.83 Å, 3 La at 3.13–3.17 Å
Ru ×6 at 0.3669 0.4902 0.0000; neighbours 4 P at 2.33–2.50 Å, 5 Ru at 2.69–2.90 Å, 3 La at 3.17–3.36 Å
Ru ×1 at 0.0000 0.0000 0.5000; neighbours 3 P at 2.37 Å, 6 La at 3.06 Å
Volume 549.5 Å³ per formula unit, formation energy -29.79 eV per formula unit

LaRu2P2
Space group I4/mmm (No. 139), 10 atoms in the conventional cell
Cell: a = 4.027 Å, c = 10.564 Å
La ×2 at 0.5000 0.5000 0.5000; neighbours 10 P at 3.21–3.81 Å, 8 Ru at 3.32 Å, 4 La at 4.03 Å
P ×4 at 0.5000 0.5000 0.1396; neighbours 4 Ru at 2.33 Å, 5 La at 3.21–3.81 Å
Ru ×4 at 0.0000 0.5000 0.2500; neighbours 4 P at 2.33 Å, 4 Ru at 2.85 Å, 4 La at 3.32 Å
Volume 85.6 Å³ per formula unit, formation energy -5.30 eV per formula unit

LaPS4
Space group I4_1/acd (No. 142), 96 atoms in the conventional cell, origin choice 2
Cell: a = 10.966 Å, c = 19.466 Å
La ×8 at 0.0000 0.2500 0.1250; neighbours 8 S at 2.96–3.02 Å
La ×8 at 0.0000 0.7500 0.1250; neighbours 8 S at 2.93–3.07 Å
P ×16 at 0.7500 0.2133 0.0000; neighbours 4 S at 2.03 Å
S ×32 at 0.5946 0.6119 0.0015; neighbours 1 P at 2.03 Å, 2 La at 3.02–3.07 Å
S ×32 at 0.2514 0.6798 0.9145; neighbours 1 P at 2.04 Å, 2 La at 2.93–2.96 Å
Volume 146.3 Å³ per formula unit, formation energy -7.92 eV per formula unit

LaPb3
Space group Pm-3m (No. 221), 4 atoms in the conventional cell
Cell: a = 4.866 Å
La ×1 at 0.0000 0.0000 0.0000; neighbours 12 Pb at 3.44 Å, 6 La at 4.87 Å
Pb ×3 at 0.0000 0.5000 0.5000; neighbours 8 Pb at 3.44 Å, 4 La at 3.44 Å
Volume 115.2 Å³ per formula unit, formation energy -2.31 eV per formula unit